## Relaxed crystal structures (calculated, machine-learned potential, ±3 kJ/mol per atom)

### Na5Ni8O16
Space group P1 (No. 1), 29 atoms in the conventional cell
Cell: a = 5.775 Å, b = 6.846 Å, c = 8.011 Å, α = 82.27 °, β = 81.28 °, γ = 78.41 °
Na ×1; neighbours 6 O at 2.24–2.47 Å
Na ×1; neighbours 6 O at 2.31–2.39 Å
Na ×1; neighbours 6 O at 2.22–2.49 Å
Na ×1; neighbours 6 O at 2.30–2.48 Å
Na ×1; neighbours 6 O at 2.29–2.35 Å
Ni ×1; neighbours 6 O at 1.87–2.07 Å
Ni ×1; neighbours 6 O at 1.86–1.89 Å
Ni ×1; neighbours 6 O at 1.86–1.90 Å
Ni ×1; neighbours 6 O at 1.87–1.90 Å
Ni ×1; neighbours 6 O at 1.86–2.11 Å
Ni ×1; neighbours 6 O at 1.87–2.13 Å
Ni ×1; neighbours 6 O at 2.00–2.06 Å
Ni ×1; neighbours 6 O at 1.87–1.90 Å
O ×1; neighbours 3 Ni at 1.90–1.94 Å, 3 Na at 2.35–2.48 Å
O ×1; neighbours 3 Ni at 1.87–1.90 Å, 2 Na at 2.28–2.39 Å
O ×1; neighbours 3 Ni at 1.88–1.91 Å, 2 Na at 2.39–2.41 Å
O ×1; neighbours 3 Ni at 1.88–2.07 Å, 2 Na at 2.29–2.36 Å
O ×1; neighbours 3 Ni at 1.87–2.02 Å, 1 Na at 2.35 Å
O ×1; neighbours 3 Ni at 1.87–1.92 Å, 2 Na at 2.34–2.49 Å
O ×1; neighbours 3 Ni at 1.89–2.11 Å, 2 Na at 2.29 Å
O ×1; neighbours 3 Ni at 1.87–2.08 Å, 1 Na at 2.37 Å
O ×1; neighbours 3 Ni at 1.89–2.13 Å, 2 Na at 2.32–2.44 Å
O ×1; neighbours 3 Ni at 1.87–2.06 Å, 1 Na at 2.24 Å
O ×1; neighbours 3 Ni at 1.86–2.01 Å, 2 Na at 2.28–2.31 Å
O ×1; neighbours 3 Ni at 1.89–2.03 Å, 3 Na at 2.33–2.42 Å
O ×1; neighbours 3 Ni at 1.89–2.06 Å, 2 Na at 2.37–2.47 Å
O ×1; neighbours 3 Ni at 1.86–2.03 Å, 1 Na at 2.22 Å
O ×1; neighbours 3 Ni at 1.86–2.01 Å, 2 Na at 2.32–2.33 Å
O ×1; neighbours 3 Ni at 1.87–2.00 Å, 2 Na at 2.27–2.34 Å
Volume 304.9 Å³ per formula unit, formation energy -3548 kJ/mol

---

### Na3Ni2O4
Space group P2_1/c (No. 14), 36 atoms in the conventional cell
Cell: a = 5.484 Å, b = 9.912 Å, c = 10.148 Å, β = 122.71 °
Na ×4; neighbours 6 O at 2.29–3.03 Å
Na ×4; neighbours 6 O at 2.49–2.55 Å
Na ×4; neighbours 6 O at 2.30–3.02 Å
Ni ×4; neighbours 4 O at 1.91–1.98 Å
Ni ×4; neighbours 4 O at 1.85–1.87 Å
O ×4; neighbours 2 Ni at 1.85–1.98 Å, 5 Na at 2.39–3.03 Å
O ×4; neighbours 2 Ni at 1.85–1.98 Å, 5 Na at 2.38–3.02 Å
O ×4; neighbours 2 Ni at 1.87–1.91 Å, 4 Na at 2.30–2.60 Å
O ×4; neighbours 2 Ni at 1.87–1.92 Å, 4 Na at 2.29–2.60 Å
Volume 116.0 Å³ per formula unit, formation energy -1111 kJ/mol

---

### Na3Ni2O5
Space group P-1 (No. 2), 20 atoms in the conventional cell
Cell: a = 5.217 Å, b = 6.234 Å, c = 6.828 Å, α = 107.64 °, β = 96.51 °, γ = 107.18 °
Na ×2; neighbours 6 O at 2.22–2.40 Å
Na ×2; neighbours 6 O at 2.23–2.43 Å
Na ×1; neighbours 6 O at 2.32–2.47 Å
Na ×1; neighbours 6 O at 2.16–2.23 Å
Ni ×2; neighbours 6 O at 1.90–1.95 Å
Ni ×2; neighbours 6 O at 1.90–2.11 Å
O ×2; neighbours 2 Ni at 1.92 Å, 4 Na at 2.22–2.37 Å
O ×2; neighbours 2 Ni at 1.91–1.94 Å, 4 Na at 2.16–2.47 Å
O ×2; neighbours 3 Ni at 1.90–2.11 Å, 3 Na at 2.30–2.40 Å
O ×2; neighbours 3 Ni at 1.91–2.10 Å, 3 Na at 2.29–2.38 Å
O ×2; neighbours 2 Ni at 1.90–1.95 Å, 4 Na at 2.17–2.43 Å
Volume 98.6 Å³ per formula unit, formation energy -1322 kJ/mol

---

### Na6Ni7O14
Space group R-3 (No. 148), 81 atoms in the conventional cell
Cell: a = 7.684 Å, c = 15.770 Å
Na ×18; neighbours 6 O at 2.28–2.42 Å
Ni ×18; neighbours 6 O at 1.89–2.05 Å
Ni ×3; neighbours 6 O at 1.89 Å
O ×18; neighbours 3 Ni at 1.89–2.05 Å, 2 Na at 2.28–2.30 Å
O ×18; neighbours 3 Ni at 1.89–2.05 Å, 3 Na at 2.28–2.42 Å
O ×6; neighbours 3 Ni at 1.97 Å, 3 Na at 2.36 Å
Volume 268.8 Å³ per formula unit, formation energy -3502 kJ/mol

---

## Relaxed crystal structure (±0.7 kcal/mol per atom)

Na3NiO2
Space group P4_12_12 (No. 92), 24 atoms in the conventional cell
Cell: a = 5.472 Å, c = 12.028 Å
Na ×8 at 0.0238 0.5241 0.6255; neighbours 4 O at 2.43–2.50 Å
Na ×4 at 0.0586 0.9414 0.2500; neighbours 2 O at 2.15 Å
Ni ×4 at 0.0050 0.0050 0.5000; neighbours 2 O at 1.76 Å
O ×8 at 0.2204 0.7661 0.0119; neighbours 1 Ni at 1.76 Å, 5 Na at 2.15–2.50 Å
Volume 90.0 Å³ per formula unit, formation energy -174 kcal/mol